Crystal structures (computed, ±0.05 eV per atom)

SrTb2Se4
Space group Pnma (No. 62), 28 atoms in the conventional cell
Cell: a = 12.465 Å, b = 4.132 Å, c = 14.916 Å
Sr ×4; neighbours 8 Se at 3.19–3.43 Å
Tb ×4; neighbours 6 Se at 2.83–2.88 Å
Tb ×4; neighbours 6 Se at 2.80–2.88 Å
Se ×4; neighbours 3 Tb at 2.87 Å, 2 Sr at 3.19 Å
Se ×4; neighbours 3 Tb at 2.87 Å, 2 Sr at 3.20 Å
Se ×4; neighbours 3 Tb at 2.80–2.83 Å, 2 Sr at 3.39–3.43 Å
Se ×4; neighbours 3 Tb at 2.83–2.87 Å, 2 Sr at 3.21 Å
Volume 192.1 Å³ per formula unit, formation energy -15.66 eV per formula unit

ErVO4
Space group I4_1/a (No. 88), 24 atoms in the conventional cell
Cell: a = 4.992 Å, c = 11.112 Å
Er ×4; neighbours 8 O at 2.33–2.36 Å
V ×4; neighbours 4 O at 1.72 Å
O ×16; neighbours 1 V at 1.72 Å, 2 Er at 2.33–2.36 Å
Volume 69.2 Å³ per formula unit, formation energy -19.16 eV per formula unit
Same arrangement of atoms: DyVO4, YCrO4, KTlCl4, TbCrO4

Tm3Rh2Ge2
Space group Pbcm (No. 57), 28 atoms in the conventional cell
Cell: a = 5.483 Å, b = 7.607 Å, c = 13.077 Å
Tm ×4; neighbours 5 Ge at 2.96–3.28 Å, 4 Rh at 2.97–3.00 Å, 8 Tm at 3.45–4.06 Å
Tm ×8; neighbours 4 Rh at 2.84–3.04 Å, 5 Ge at 2.92–3.35 Å, 8 Tm at 3.44–4.12 Å
Ge ×4; neighbours 2 Rh at 2.52 Å, 7 Tm at 2.92–2.99 Å
Ge ×4; neighbours 4 Rh at 2.55 Å, 8 Tm at 3.14–3.35 Å
Rh ×8; neighbours 3 Ge at 2.52–2.55 Å, 6 Tm at 2.84–3.04 Å, 1 Rh at 2.86 Å
Volume 136.4 Å³ per formula unit, formation energy -7.02 eV per formula unit